Lowest-energy products of mixtures of solids, 0 K (computed, machine-learned potential)

LuI3 + PI3: no products of lower energy found
Fe2O3 + PtO2: no products of lower energy found
EuSe + Gd2Se3: no products of lower energy found
InF3 + Hg: no products of lower energy found
MgSe + Sc -> Mg + ScSe   -0.54 ± 0.12 eV
Co2S3 + 6 Rb -> 2 Co + 3 Rb2S   -8.32 ± 0.4 eV